Relaxed crystal structures (computed, ±5 kJ/mol per atom)

### ZrTiSiS2O12
Space group P1 (No. 1), 102 atoms in the conventional cell
Cell: a = 8.664 Å, b = 8.683 Å, c = 22.427 Å, α = 90.16 °, β = 90.04 °, γ = 119.92 °
Zr: neighbours 6 O at 1.90–2.23 Å
Ti: neighbours 6 O at 1.75–2.17 Å
Si: neighbours 4 O at 1.60–1.65 Å
S: neighbours 4 O at 1.45–1.48 Å
O: neighbours 0 to 1 S at 1.45–1.48 Å, 0 to 1 Zr at 1.90–2.23 Å, 0 to 1 Si at 1.60–1.65 Å, 0 to 1 Ti at 1.75–2.17 Å
Volume 243.7 Å³ per formula unit, formation energy -4073 kJ/mol

### Ba10Nd4YMo5O30
Space group P-1 (No. 2), 50 atoms in the conventional cell
Cell: a = 5.939 Å, b = 6.002 Å, c = 24.628 Å, α = 84.10 °, β = 83.28 °, γ = 60.36 °
Ba ×2; neighbours 12 O at 2.76–3.27 Å
Ba ×2; neighbours 12 O at 2.77–3.26 Å
Ba ×2; neighbours 12 O at 2.74–3.36 Å
Ba ×2; neighbours 12 O at 2.77–3.26 Å
Ba ×2; neighbours 12 O at 2.76–3.32 Å
Nd ×2; neighbours 6 O at 2.25–2.37 Å
Nd ×2; neighbours 6 O at 2.26–2.37 Å
Y ×1; neighbours 6 O at 2.23–2.26 Å
Mo ×2; neighbours 6 O at 1.90–2.03 Å
Mo ×2; neighbours 6 O at 1.91–2.01 Å
Mo ×1; neighbours 6 O at 1.91–2.01 Å
O ×2; neighbours 1 Mo at 2.01 Å, 1 Nd at 2.29 Å, 4 Ba at 2.90–3.04 Å
O ×2; neighbours 1 Mo at 2.00 Å, 1 Nd at 2.28 Å, 4 Ba at 2.95–3.01 Å
O ×2; neighbours 1 Mo at 2.01 Å, 1 Nd at 2.28 Å, 4 Ba at 2.95–3.04 Å
O ×2; neighbours 1 Mo at 2.03 Å, 1 Y at 2.23 Å, 4 Ba at 2.92–2.98 Å
O ×2; neighbours 1 Mo at 2.01 Å, 1 Nd at 2.29 Å, 4 Ba at 2.91–3.03 Å
O ×2; neighbours 1 Mo at 2.00 Å, 1 Nd at 2.26 Å, 4 Ba at 2.77–3.26 Å
O ×2; neighbours 1 Mo at 1.91 Å, 1 Nd at 2.36 Å, 4 Ba at 2.76–3.36 Å
O ×2; neighbours 1 Mo at 2.00 Å, 1 Nd at 2.26 Å, 4 Ba at 2.76–3.27 Å
O ×2; neighbours 1 Mo at 1.92 Å, 1 Y at 2.26 Å, 4 Ba at 2.78–3.21 Å
O ×2; neighbours 1 Mo at 1.90 Å, 1 Nd at 2.37 Å, 4 Ba at 2.81–3.26 Å
O ×2; neighbours 1 Mo at 1.91 Å, 1 Nd at 2.37 Å, 4 Ba at 2.76–3.26 Å
O ×2; neighbours 1 Mo at 2.00 Å, 1 Nd at 2.26 Å, 4 Ba at 2.74–3.32 Å
O ×2; neighbours 1 Mo at 1.91 Å, 1 Nd at 2.36 Å, 4 Ba at 2.76–3.26 Å
O ×2; neighbours 1 Mo at 2.01 Å, 1 Y at 2.23 Å, 4 Ba at 2.78–3.22 Å
O ×2; neighbours 1 Mo at 2.00 Å, 1 Nd at 2.25 Å, 4 Ba at 2.77–3.26 Å
Volume 756.7 Å³ per formula unit, formation energy -14605 kJ/mol

### CrP2O8
Space group C2/c (No. 15), 44 atoms in the conventional cell
Cell: a = 8.933 Å, b = 4.789 Å, c = 13.223 Å, β = 106.39 °
Cr ×4; neighbours 6 O at 1.86–1.92 Å
P ×8; neighbours 4 O at 1.50–1.62 Å
O ×8; neighbours 1 P at 1.53 Å, 1 Cr at 1.86 Å
O ×8; neighbours 1 P at 1.50 Å, 1 Cr at 1.87 Å
O ×8; neighbours 1 O at 1.47 Å, 1 P at 1.62 Å
O ×8; neighbours 1 P at 1.50 Å, 1 Cr at 1.92 Å
Volume 135.7 Å³ per formula unit, formation energy -2069 kJ/mol

### LiAl
Space group P6_3/mmc (No. 194), 8 atoms in the conventional cell
Cell: a = 4.442 Å, c = 8.650 Å
Li ×4; neighbours 7 Al at 2.88–2.94 Å, 4 Li at 2.89–2.94 Å
Al ×2; neighbours 3 Al at 2.56 Å, 6 Li at 2.94 Å
Al ×2; neighbours 3 Al at 2.56 Å, 8 Li at 2.88–2.94 Å
Volume 37.0 Å³ per formula unit, formation energy -21 kJ/mol

### Na3CaTaSiP2O12
Space group Cc (No. 9), 80 atoms in the conventional cell
Cell: a = 15.475 Å, b = 8.992 Å, c = 8.840 Å, β = 123.58 °
Na ×4; neighbours 6 O at 2.26–2.67 Å
Na ×4; neighbours 7 O at 2.29–2.89 Å
Na ×4; neighbours 7 O at 2.29–2.75 Å
Ca ×4; neighbours 6 O at 2.11–2.37 Å
Ta ×4; neighbours 6 O at 1.92–2.15 Å
Si ×4; neighbours 4 O at 1.56–1.72 Å
P ×4; neighbours 4 O at 1.48–1.61 Å
P ×4; neighbours 4 O at 1.49–1.60 Å
O ×4; neighbours 1 Si at 1.59 Å, 2 Na at 2.26–2.29 Å, 1 Ca at 2.32 Å
O ×4; neighbours 1 P at 1.57 Å, 1 Ta at 2.15 Å, 3 Na at 2.47–2.73 Å
O ×4; neighbours 1 P at 1.61 Å, 1 Ta at 1.92 Å
O ×4; neighbours 1 P at 1.48 Å, 1 Ca at 2.25 Å, 1 Na at 2.36 Å
O ×4; neighbours 1 P at 1.50 Å, 1 Ca at 2.27 Å, 2 Na at 2.37–2.52 Å
O ×4; neighbours 1 Si at 1.68 Å, 1 Ta at 1.97 Å, 2 Na at 2.35–2.64 Å
O ×4; neighbours 1 P at 1.60 Å, 1 Ta at 2.01 Å, 2 Na at 2.75–2.89 Å
O ×4; neighbours 1 Si at 1.56 Å, 1 Ca at 2.11 Å, 1 Na at 2.29 Å
O ×4; neighbours 1 P at 1.49 Å, 1 Ca at 2.19 Å, 1 Na at 2.39 Å
O ×4; neighbours 1 Si at 1.72 Å, 1 Ta at 1.94 Å, 1 Na at 2.46 Å
O ×4; neighbours 1 P at 1.51 Å, 1 Ca at 2.37 Å, 3 Na at 2.41–2.67 Å
O ×4; neighbours 1 P at 1.56 Å, 1 Ta at 2.06 Å, 2 Na at 2.30–2.61 Å
Volume 256.2 Å³ per formula unit, formation energy -5359 kJ/mol

### Tc
Space group Fm-3m (No. 225), 4 atoms in the conventional cell
Cell: a = 3.850 Å
Tc ×4; neighbours 12 Tc at 2.72 Å
Volume 14.3 Å³ per formula unit, formation energy 6 kJ/mol
Same arrangement of atoms: Ac, Pr, Al, Ga